Relaxed crystal structures (calculated, from a machine-learned potential, ±5 kJ/mol per atom)

### LiPd2Au
Space group Fm-3m (No. 225), 16 atoms in the conventional cell
Cell: a = 6.182 Å
Li ×4 at 0.0000 0.5000 0.5000
Pd ×8 at 0.2500 0.7500 0.7500
Au ×4 at 0.5000 0.0000 0.0000
Volume 59.1 Å³ per formula unit, formation energy -90 kJ/mol

### Ag2CdI4
Space group I-42m (No. 121), 14 atoms in the conventional cell
Cell: a = 6.358 Å, c = 12.457 Å
Cd ×2 at 0.0000 0.0000 0.0000
Ag ×4 at 0.5000 0.0000 0.2500
I ×8 at 0.7338 0.2662 0.1149
Volume 251.8 Å³ per formula unit, formation energy -330 kJ/mol

### Cs2NaTaI6
Space group Fm-3m (No. 225), 40 atoms in the conventional cell
Cell: a = 11.750 Å
Cs ×8 at 0.2500 0.2500 0.2500
Na ×4 at 0.5000 0.0000 0.5000
Ta ×4 at 0.5000 0.5000 0.5000
I ×24 at 0.2397 0.0000 0.5000
Volume 405.6 Å³ per formula unit, formation energy -1107 kJ/mol

### TbAlB14
Space group Imma (No. 74), 64 atoms in the conventional cell
Cell: a = 5.883 Å, b = 10.468 Å, c = 8.240 Å
Tb ×4 at 0.5000 0.2500 0.3507
Al ×4 at 0.7500 0.7500 0.2500
B ×8 at 0.0000 0.3328 0.4652
B ×8 at 0.5000 0.3567 0.6276
B ×8 at 0.5000 0.4104 0.8343
B ×16 at 0.8365 0.4395 0.3382
B ×16 at 0.7510 0.9206 0.4521
Volume 126.8 Å³ per formula unit, formation energy -271 kJ/mol

### CaNi5H
Space group Cm (No. 8), 14 atoms in the conventional cell
Cell: a = 8.516 Å, b = 5.048 Å, c = 3.955 Å, β = 91.19 °
Ca ×2 at 0.4965 0.5000 0.0183
Ni ×2 at 0.8394 0.5000 0.9884
Ni ×2 at 0.1618 0.5000 0.9911
Ni ×2 at 0.0006 0.5000 0.4869
Ni ×4 at 0.2517 0.2596 0.4847
H ×2 at 0.7022 0.5000 0.6920
Volume 85.0 Å³ per formula unit, formation energy -47 kJ/mol

### LuCoGe2
Space group Cmcm (No. 63), 16 atoms in the conventional cell
Cell: a = 4.000 Å, b = 16.664 Å, c = 4.043 Å
Lu ×4 at 0.5000 0.3895 0.2500
Co ×4 at 0.5000 0.1773 0.2500
Ge ×4 at 0.0000 0.2510 0.2500
Ge ×4 at 0.5000 0.0434 0.2500
Volume 67.4 Å³ per formula unit, formation energy -238 kJ/mol